# Relaxed crystal structure (calculated, machine-learned potential, ±0.03 eV per atom)

### AgCo7La4Sm4O20
Space group P1 (No. 1), 144 atoms in the conventional cell
Cell: a = 10.675 Å, b = 11.304 Å, c = 17.406 Å, α = 71.20 °, β = 72.15 °, γ = 89.95 °
La: neighbours 8 to 9 O at 2.24–3.41 Å
Sm: neighbours 8 O at 2.22–3.27 Å
Co: neighbours 4 to 6 O at 1.88–2.29 Å
Ag: neighbours 4 O at 2.12–2.56 Å
O: neighbours 0 to 2 Co at 1.88–2.29 Å, 0 to 4 Sm at 2.22–3.27 Å, 0 to 4 La at 2.24–3.41 Å, 0 to 2 Ag at 2.12–2.56 Å
Volume 470.4 Å³ per formula unit, formation energy -90.96 eV per formula unit